Reactions of Gd2S3 with sulfides of the alkali metals (calculated, ±9 kJ/mol)

element,reaction,reaction energy per formula unit formed (kJ/mol),change in volume (%)
Li,Li2S + Gd2S3 ⟶ 2 LiGdS2,-4,6.2
Na,Na2S + Gd2S3 ⟶ 2 NaGdS2,-49,2.9
K,K2S + Gd2S3 ⟶ 2 KGdS2,-69,-0.3
Rb,Rb2S + Gd2S3 ⟶ 2 RbGdS2,-68,-1.7
Cs,Cs2S + Gd2S3 ⟶ 2 CsGdS2,-63,3.3


Reactions of Tm2S3 with sulfides of the lanthanides (±5 kcal/mol)

| element | reaction | reaction energy per formula unit formed (kcal/mol) | change in volume (%) |
| --- | --- | --- | --- |
| La | La2S3 + 3 Tm2S3 ⟶ 2 LaTm3S6 | -7 | -6.0 |
| Ce | Ce2S3 + 3 Tm2S3 ⟶ 2 CeTm3S6 | -6 | -6.0 |
| Pr | Pr2S3 + 3 Tm2S3 ⟶ 2 PrTm3S6 | -5 | -6.0 |
| Nd | Nd2S3 + 3 Tm2S3 ⟶ 2 NdTm3S6 | -5 | -6.0 |